Crystal structure (computed, ±0.7 kcal/mol per atom)

### Na5W7O21
Space group C2/m (No. 12), 66 atoms in the conventional cell
Cell: a = 22.398 Å, b = 5.432 Å, c = 6.654 Å, β = 101.42 °
Na ×4 at 0.7853 0.5000 0.3514
Na ×4 at 0.5729 0.0000 0.2117
Na ×2 at 0.5000 0.5000 0.5000
W ×4 at 0.6433 0.5000 0.4281
W ×4 at 0.7145 0.0000 0.1400
W ×2 at 0.0000 0.0000 0.0000
W ×4 at 0.5723 0.0000 0.7163
O ×8 at 0.6790 0.7523 0.2890
O ×4 at 0.7148 0.5000 0.6402
O ×4 at 0.7500 0.7500 0.0000
O ×4 at 0.5707 0.5000 0.2167
O ×8 at 0.9653 0.7475 0.1437
O ×8 at 0.6068 0.2475 0.5675
O ×4 at 0.8572 0.5000 0.0721
O ×2 at 0.0000 0.5000 0.5000
Volume 396.8 Å³ per formula unit, formation energy -1713 kcal/mol